Crystal structures (calculated, machine-learned potential, ±5 kJ/mol per atom)

K3InF6
Space group P-1 (No. 2), 80 atoms in the conventional cell
Cell: a = 12.202 Å, b = 12.339 Å, c = 12.360 Å, α = 91.82 °, β = 119.16 °, γ = 118.50 °
K ×2 at 0.7020 0.8575 0.5786; neighbours 8 F at 2.60–3.11 Å
K ×2 at 0.7809 0.3570 0.1527; neighbours 9 F at 2.59–3.36 Å
K ×2 at 0.5010 0.7285 0.2246; neighbours 7 F at 2.50–2.97 Å
K ×2 at 0.9851 0.7819 0.7518; neighbours 8 F at 2.55–3.40 Å
K ×2 at 0.0277 0.2366 0.7353; neighbours 7 F at 2.51–2.92 Å
K ×2 at 0.5620 0.7856 0.7827; neighbours 7 F at 2.47–2.92 Å
K ×2 at 0.7334 0.5728 0.3688; neighbours 8 F at 2.57–2.94 Å
K ×2 at 0.7583 0.1591 0.8479; neighbours 8 F at 2.59–3.14 Å
K ×2 at 0.7332 0.1192 0.3663; neighbours 7 F at 2.66–2.89 Å
K ×2 at 0.7722 0.6232 0.8955; neighbours 8 F at 2.63–3.06 Å
K ×2 at 0.2539 0.1152 0.8768; neighbours 8 F at 2.57–3.32 Å
K ×2 at 0.2309 0.6087 0.3663; neighbours 9 F at 2.71–3.31 Å
In ×1 at 0.0000 0.0000 0.0000; neighbours 6 F at 2.07 Å
In ×1 at 0.5000 0.0000 0.5000; neighbours 6 F at 2.04–2.08 Å
In ×1 at 0.5000 0.5000 0.5000; neighbours 6 F at 2.06–2.08 Å
In ×1 at 0.0000 0.0000 0.5000; neighbours 6 F at 2.06–2.08 Å
In ×1 at 0.0000 0.5000 0.5000; neighbours 6 F at 2.05–2.08 Å
In ×1 at 0.5000 0.5000 0.0000; neighbours 6 F at 2.06–2.08 Å
In ×1 at 0.5000 0.0000 0.0000; neighbours 6 F at 2.05–2.08 Å
In ×1 at 0.0000 0.5000 0.0000; neighbours 6 F at 2.04–2.08 Å
F ×2 at 0.1595 0.9749 0.0077; neighbours 1 In at 2.07 Å, 4 K at 2.64–2.89 Å
F ×2 at 0.4545 0.8371 0.3879; neighbours 1 In at 2.07 Å, 4 K at 2.65–2.83 Å
F ×2 at 0.4726 0.6276 0.5781; neighbours 1 In at 2.06 Å, 4 K at 2.52–2.94 Å
F ×2 at 0.0294 0.1800 0.5252; neighbours 1 In at 2.06 Å, 4 K at 2.65–3.40 Å
F ×2 at 0.5794 0.6306 0.4133; neighbours 1 In at 2.08 Å, 3 K at 2.57–2.63 Å
F ×2 at 0.0621 0.1456 0.9216; neighbours 1 In at 2.07 Å, 3 K at 2.53–2.83 Å
F ×2 at 0.5276 0.9278 0.6510; neighbours 1 In at 2.04 Å, 4 K at 2.47–3.11 Å
F ×2 at 0.9856 0.9861 0.6606; neighbours 1 In at 2.08 Å, 4 K at 2.57–2.92 Å
F ×2 at 0.7308 0.0934 0.5847; neighbours 1 In at 2.08 Å, 4 K at 2.61–3.14 Å
F ×2 at 0.7192 0.5814 0.6603; neighbours 1 In at 2.06 Å, 3 K at 2.55–2.74 Å
F ×2 at 0.8317 0.8513 0.8181; neighbours 1 In at 2.07 Å, 4 K at 2.62–2.87 Å
F ×2 at 0.7704 0.9221 0.3781; neighbours 1 In at 2.07 Å, 4 K at 2.50–3.02 Å
F ×2 at 0.0313 0.3975 0.3942; neighbours 1 In at 2.07 Å, 4 K at 2.68–2.84 Å
F ×2 at 0.3212 0.3340 0.8324; neighbours 1 In at 2.08 Å, 4 K at 2.58–2.97 Å
F ×2 at 0.5063 0.1565 0.0726; neighbours 1 In at 2.05 Å, 3 K at 2.52–2.65 Å
F ×2 at 0.0000 0.6172 0.1235; neighbours 1 In at 2.07 Å, 5 K at 2.72–3.23 Å
F ×2 at 0.5395 0.0941 0.8748; neighbours 1 In at 2.07 Å, 4 K at 2.59–3.36 Å
F ×2 at 0.9553 0.5818 0.3558; neighbours 1 In at 2.05 Å, 4 K at 2.51–3.15 Å
F ×2 at 0.4653 0.3964 0.1212; neighbours 1 In at 2.07 Å, 4 K at 2.53–3.32 Å
F ×2 at 0.9586 0.3562 0.0861; neighbours 1 In at 2.08 Å, 5 K at 2.67–3.31 Å
F ×2 at 0.6441 0.4553 0.0042; neighbours 1 In at 2.06 Å, 3 K at 2.59–2.77 Å
F ×2 at 0.7299 0.1000 0.1497; neighbours 1 In at 2.08 Å, 4 K at 2.57–2.92 Å
F ×2 at 0.7684 0.3554 0.3894; neighbours 1 In at 2.08 Å, 5 K at 2.72–3.03 Å
F ×2 at 0.7730 0.4063 0.8570; neighbours 1 In at 2.04 Å, 4 K at 2.50–2.96 Å
Volume 167.6 Å³ per formula unit, formation energy -2877 kJ/mol

Li2CuH20C2P6N6O22
Space group P-1 (No. 2), 59 atoms in the conventional cell
Cell: a = 7.470 Å, b = 9.258 Å, c = 9.310 Å, α = 86.16 °, β = 71.97 °, γ = 71.31 °
Li ×2 at 0.1777 0.0556 0.1472; neighbours 4 O at 1.88–2.03 Å
Cu ×1 at 0.5000 0.5000 0.5000; neighbours 6 O at 1.95–2.36 Å
P ×2 at 0.3272 0.7943 0.3414; neighbours 4 O at 1.48–1.60 Å
P ×2 at 0.5684 0.9883 0.2115; neighbours 4 O at 1.47–1.61 Å
P ×2 at 0.7309 0.1762 0.3435; neighbours 4 O at 1.48–1.60 Å
H ×2 at 0.8486 0.3052 0.0606; neighbours 1 N at 1.01 Å
H ×2 at 0.2023 0.7145 0.1057; neighbours 1 N at 1.01 Å
H ×2 at 0.6742 0.5023 0.7671; neighbours 1 N at 1.01 Å
H ×2 at 0.6554 0.6806 0.8291; neighbours 1 N at 1.01 Å
H ×2 at 0.7420 0.7053 0.0432; neighbours 1 N at 1.01 Å
H ×2 at 0.7985 0.5492 0.1535; neighbours 1 N at 1.01 Å
H ×2 at 0.7838 0.7881 0.5957; neighbours 1 O at 0.97 Å
H ×2 at 0.0741 0.1937 0.5586; neighbours 1 O at 0.96 Å
H ×2 at 0.1678 0.4030 0.5866; neighbours 1 O at 0.98 Å
H ×2 at 0.0801 0.5761 0.6131; neighbours 1 O at 0.97 Å
C ×2 at 0.7568 0.5040 0.9558; neighbours 3 N at 1.33 Å
N ×2 at 0.8012 0.3545 0.9727; neighbours 2 H at 1.01 Å, 1 C at 1.33 Å
N ×2 at 0.2976 0.4342 0.1633; neighbours 2 H at 1.01 Å, 1 C at 1.33 Å
N ×2 at 0.7690 0.5921 0.0572; neighbours 2 H at 1.01 Å, 1 C at 1.33 Å
O ×2 at 0.7959 0.1394 0.7588; neighbours 1 P at 1.48 Å, 1 Li at 1.93 Å
O ×2 at 0.3880 0.6249 0.3523; neighbours 1 P at 1.49 Å, 1 Cu at 1.95 Å
O ×2 at 0.5240 0.8412 0.2973; neighbours 2 P at 1.59–1.61 Å
O ×2 at 0.7920 0.1271 0.4945; neighbours 2 P at 1.60 Å
O ×2 at 0.3765 0.1097 0.2218; neighbours 1 P at 1.49 Å, 1 Li at 2.03 Å
O ×2 at 0.2833 0.0650 0.9368; neighbours 1 P at 1.47 Å, 1 Li at 1.88 Å
O ×2 at 0.6687 0.0312 0.3238; neighbours 2 P at 1.59 Å
O ×2 at 0.0905 0.8198 0.7802; neighbours 1 P at 1.48 Å, 1 Li at 1.89 Å
O ×2 at 0.4485 0.6858 0.6227; neighbours 1 P at 1.49 Å, 1 Cu at 1.99 Å
O ×2 at 0.1115 0.2698 0.4908; neighbours 2 H at 0.96 Å
O ×2 at 0.1801 0.4885 0.6348; neighbours 2 H at 0.97 Å, 1 Cu at 2.36 Å
Volume 579.6 Å³ per formula unit, formation energy -8117 kJ/mol

Mg2GaW3S8
Space group Cm (No. 8), 28 atoms in the conventional cell
Cell: a = 12.094 Å, b = 6.897 Å, c = 7.442 Å, β = 122.98 °
Mg ×2 at 0.6100 0.5000 0.3347; neighbours 4 S at 2.30–2.44 Å
Mg ×2 at 0.3584 0.5000 0.5796; neighbours 4 S at 2.44–2.47 Å
Ga ×2 at 0.5176 0.0000 0.5531; neighbours 6 S at 2.40–2.53 Å
W ×4 at 0.7635 0.2995 0.9979; neighbours 6 S at 2.36–2.65 Å, 2 W at 2.77–2.88 Å
W ×2 at 0.9711 0.5000 0.9941; neighbours 6 S at 2.36–2.62 Å, 2 W at 2.88 Å
S ×2 at 0.7434 0.5000 0.7254; neighbours 3 W at 2.36 Å, 1 Mg at 2.44 Å
S ×4 at 0.5155 0.7585 0.7825; neighbours 1 Ga at 2.40 Å, 1 Mg at 2.44 Å, 2 W at 2.54 Å
S ×2 at 0.7546 0.0000 0.7835; neighbours 1 Ga at 2.41 Å, 1 Mg at 2.44 Å, 2 W at 2.58 Å
S ×2 at 0.2748 0.0000 0.2673; neighbours 1 Mg at 2.30 Å, 2 W at 2.38 Å, 1 Ga at 2.52 Å
S ×4 at 0.4917 0.7829 0.2583; neighbours 1 Mg at 2.30 Å, 2 W at 2.36–2.37 Å, 1 Ga at 2.53 Å
S ×2 at 0.2284 0.5000 0.1846; neighbours 1 Mg at 2.47 Å, 3 W at 2.62–2.65 Å
Volume 260.4 Å³ per formula unit, formation energy -1197 kJ/mol

Nb3Se12I
Space group P-42_1c (No. 114), 64 atoms in the conventional cell
Cell: a = 9.439 Å, c = 19.073 Å
Nb ×4 at 0.5000 0.0000 0.5882; neighbours 8 Se at 2.61–2.74 Å
Nb ×4 at 0.0000 0.5000 0.5722; neighbours 8 Se at 2.62–2.72 Å
Nb ×4 at 0.5000 0.0000 0.7614; neighbours 8 Se at 2.56–2.75 Å
Se ×8 at 0.0454 0.7158 0.3185; neighbours 1 Se at 2.37 Å, 2 Nb at 2.58–2.74 Å
Se ×8 at 0.4513 0.2180 0.8379; neighbours 1 Se at 2.38 Å, 2 Nb at 2.56–2.72 Å
Se ×8 at 0.3139 0.8722 0.8479; neighbours 1 Se at 2.38 Å, 2 Nb at 2.62–2.70 Å
Se ×8 at 0.2758 0.9774 0.5088; neighbours 1 Se at 2.34 Å, 2 Nb at 2.61–2.63 Å
Se ×8 at 0.3873 0.1993 0.5086; neighbours 1 Se at 2.34 Å, 2 Nb at 2.64 Å
Se ×8 at 0.6240 0.1869 0.6695; neighbours 1 Se at 2.37 Å, 2 Nb at 2.62–2.75 Å
I ×4 at 0.0000 0.0000 0.8741
Volume 424.8 Å³ per formula unit, formation energy -974 kJ/mol

* * *

Crystal structures (±0.05 eV/atom)

### LiH3CO3
Space group Pna2_1 (No. 33), 32 atoms in the conventional cell
Cell: a = 9.908 Å, b = 6.333 Å, c = 4.795 Å
Li ×4 at 0.5506 0.8854 0.7287; neighbours 4 O at 1.90–1.95 Å
H ×4 at 0.0209 0.0230 0.3450; neighbours 1 O at 0.97 Å
H ×4 at 0.6271 0.3932 0.1270; neighbours 1 O at 0.98 Å
H ×4 at 0.7870 0.8390 0.1240; neighbours 1 C at 1.10 Å
C ×4 at 0.3018 0.1126 0.7453; neighbours 1 H at 1.10 Å, 2 O at 1.26 Å
O ×4 at 0.4093 0.0787 0.6143; neighbours 1 C at 1.26 Å, 2 Li at 1.90–1.94 Å
O ×4 at 0.2884 0.0971 0.0048; neighbours 1 C at 1.26 Å, 1 Li at 1.93 Å
O ×4 at 0.0306 0.1073 0.1761; neighbours 2 H at 0.97 Å, 1 Li at 1.95 Å
Volume 75.2 Å³ per formula unit, formation energy -1.355 eV/atom

### Pd8Zn61
Space group Cmce (No. 64), 276 atoms in the conventional cell
Cell: a = 12.685 Å, b = 9.113 Å, c = 34.496 Å
Zn ×16 at 0.1164 0.2083 0.8439; neighbours 10 Zn at 2.63–2.95 Å, 2 Pd at 2.64–2.66 Å
Zn ×16 at 0.8195 0.5974 0.5893; neighbours 11 Zn at 2.57–2.96 Å, 1 Pd at 2.68 Å
Zn ×8 at 0.0000 0.0442 0.9635; neighbours 3 Pd at 2.62–2.96 Å, 8 Zn at 2.64–2.96 Å
Zn ×16 at 0.6800 0.5947 0.5332; neighbours 11 Zn at 2.55–2.96 Å, 1 Pd at 2.72 Å
Zn ×16 at 0.1244 0.2675 0.7195; neighbours 8 Zn at 2.62–2.94 Å, 2 Pd at 2.65–2.70 Å
Zn ×16 at 0.1814 0.3932 0.5282; neighbours 10 Zn at 2.55–3.00 Å, 1 Pd at 2.62 Å
Zn ×8 at 0.0000 0.0282 0.5788; neighbours 2 Pd at 2.59–2.65 Å, 8 Zn at 2.66–2.84 Å
Zn ×16 at 0.3196 0.3961 0.5989; neighbours 11 Zn at 2.57–3.02 Å, 1 Pd at 2.65 Å
Zn ×16 at 0.8802 0.7811 0.5319; neighbours 9 Zn at 2.63–3.04 Å, 2 Pd at 2.63–2.68 Å
Zn ×16 at 0.1254 0.2553 0.5936; neighbours 8 Zn at 2.62–2.86 Å, 2 Pd at 2.67–2.69 Å
Zn ×16 at 0.6823 0.6051 0.6572; neighbours 10 Zn at 2.54–2.92 Å, 1 Pd at 2.61 Å
Zn ×16 at 0.1803 0.3930 0.7860; neighbours 10 Zn at 2.56–3.05 Å, 1 Pd at 2.63 Å
Zn ×8 at 0.0000 0.4781 0.6143; neighbours 2 Pd at 2.58–2.62 Å, 10 Zn at 2.68–2.94 Å
Zn ×8 at 0.0000 0.4496 0.8457; neighbours 3 Pd at 2.64–2.87 Å, 8 Zn at 2.65–3.02 Å
Zn ×16 at 0.6804 0.5939 0.7779; neighbours 11 Zn at 2.56–2.94 Å, 1 Pd at 2.71 Å
Zn ×16 at 0.1792 0.4033 0.6557; neighbours 11 Zn at 2.54–2.89 Å, 1 Pd at 2.72 Å
Zn ×4 at 0.5000 0.5000 0.5000; neighbours 2 Pd at 2.58 Å, 10 Zn at 2.70–2.74 Å
Zn ×8 at 0.0000 0.0373 0.7277; neighbours 3 Pd at 2.61–3.07 Å, 8 Zn at 2.64–2.92 Å
Zn ×8 at 0.0000 0.4864 0.6938; neighbours 2 Pd at 2.58–2.60 Å, 10 Zn at 2.67–2.82 Å
Pd ×8 at 0.0000 0.2387 0.6565; neighbours 12 Zn at 2.60–3.07 Å
Pd ×8 at 0.0000 0.2524 0.7810; neighbours 12 Zn at 2.58–2.87 Å
Pd ×8 at 0.0000 0.2569 0.5314; neighbours 12 Zn at 2.58–2.96 Å
Pd ×8 at 0.0000 0.2499 0.9063; neighbours 12 Zn at 2.58–2.77 Å
Volume 996.9 Å³ per formula unit, formation energy -0.202 eV/atom

### CaTiO2
Space group P-1 (No. 2), 16 atoms in the conventional cell
Cell: a = 2.964 Å, b = 8.371 Å, c = 8.972 Å, α = 85.43 °, β = 80.75 °, γ = 79.80 °
Ca ×2 at 0.8331 0.5636 0.2649; neighbours 5 O at 2.27–2.38 Å
Ca ×2 at 0.5866 0.2448 0.0714; neighbours 4 O at 2.25 Å
Ti ×2 at 0.0551 0.8040 0.5876; neighbours 5 O at 2.02–2.19 Å
Ti ×2 at 0.6453 0.9219 0.2822; neighbours 5 O at 1.92–2.13 Å
O ×2 at 0.3487 0.2460 0.5586; neighbours 3 Ti at 1.92–2.02 Å, 1 Ca at 2.27 Å
O ×2 at 0.8961 0.9168 0.7983; neighbours 3 Ti at 2.09–2.13 Å, 2 Ca at 2.27 Å
O ×2 at 0.5794 0.6444 0.7013; neighbours 2 Ti at 2.19 Å, 3 Ca at 2.25–2.27 Å
O ×2 at 0.2660 0.7757 0.1826; neighbours 2 Ti at 2.13 Å, 3 Ca at 2.27–2.38 Å
Volume 54.0 Å³ per formula unit, formation energy -2.716 eV/atom